Li2GSi4O10 in P2_1/c (No. 14): G = Mn, Fe, Co and Ni (computed, ±0.03 eV/atom)

compound: Li2MnSi4O10, Li2FeSi4O10, Li2CoSi4O10, Li2NiSi4O10
a (Å): 7.297, 7.262, 7.202, 7.256
b (Å): 9.827, 9.860, 9.841, 9.850
c (Å): 14.868, 14.804, 14.995, 14.594
β (°): 116.6, 116.5, 117.1, 116.9
volume per formula unit (Å³): 238.4, 237.1, 236.6, 232.5
energy of formation (eV/atom): −2.892, −2.811, −2.789, −2.765